Relaxed crystal structure (calculated, ±3 kJ/mol per atom)

### Mg2VP3O11
Space group P2_1/c (No. 14), 68 atoms in the conventional cell
Cell: a = 6.246 Å, b = 6.966 Å, c = 17.914 Å, β = 98.45 °
Mg ×4; neighbours 5 O at 1.97–2.17 Å
Mg ×4; neighbours 4 O at 1.94–2.09 Å
V ×4; neighbours 6 O at 1.94–2.06 Å
P ×4; neighbours 4 O at 1.52–1.57 Å
P ×4; neighbours 4 O at 1.49–1.62 Å
P ×4; neighbours 4 O at 1.51–1.55 Å
O ×4; neighbours 1 P at 1.52 Å, 1 V at 1.96 Å
O ×4; neighbours 1 P at 1.52 Å, 1 V at 2.05 Å
O ×4; neighbours 1 P at 1.49 Å, 1 Mg at 1.97 Å
O ×4; neighbours 1 P at 1.53 Å, 1 Mg at 2.06 Å, 1 V at 2.06 Å
O ×4; neighbours 1 P at 1.52 Å, 2 Mg at 2.02–2.13 Å
O ×4; neighbours 1 P at 1.51 Å, 1 V at 1.94 Å
O ×4; neighbours 2 P at 1.57–1.62 Å
O ×4; neighbours 1 P at 1.55 Å, 1 V at 2.02 Å, 1 Mg at 2.09 Å
O ×4; neighbours 1 P at 1.51 Å, 1 Mg at 1.96 Å
O ×4; neighbours 1 P at 1.55 Å, 1 V at 2.00 Å, 1 Mg at 2.15 Å
O ×4; neighbours 1 P at 1.52 Å, 2 Mg at 1.94–2.17 Å
Volume 192.7 Å³ per formula unit, formation energy -4481 kJ/mol